Relaxed crystal structures (calculated, ±0.05 eV per atom)

### TmRhAl
Space group Pnma (No. 62), 12 atoms in the conventional cell
Cell: a = 6.723 Å, b = 4.164 Å, c = 7.836 Å
Tm ×4 at 0.4665 0.7500 0.8209; neighbours 6 Rh at 2.83–3.92 Å, 6 Al at 3.07–3.25 Å, 6 Tm at 3.52–4.16 Å
Al ×4 at 0.1385 0.2500 0.9401; neighbours 4 Rh at 2.56–2.63 Å, 2 Al at 2.95 Å, 6 Tm at 3.07–3.25 Å
Rh ×4 at 0.2654 0.2500 0.6231; neighbours 4 Al at 2.56–2.63 Å, 6 Tm at 2.83–3.92 Å
Volume 54.8 Å³ per formula unit, formation energy -2.82 eV per formula unit

### Mo2Te2SeS
Space group P3m1 (No. 156), 12 atoms in the conventional cell
Cell: a = 3.353 Å, c = 36.107 Å
Te ×1 at 0.3333 0.6667 0.7120; neighbours 3 Mo at 2.68 Å
Te ×1 at 0.6667 0.3333 0.4107; neighbours 3 Mo at 2.69 Å
Te ×1 at 0.6667 0.3333 0.5141; neighbours 3 Mo at 2.69 Å
Te ×1 at 0.3333 0.6667 0.6088; neighbours 3 Mo at 2.69 Å
Mo ×1 at 0.3333 0.6667 0.1047; neighbours 6 S at 2.45 Å
Mo ×1 at 0.3333 0.6667 0.4624; neighbours 6 Te at 2.69 Å, 6 Mo at 3.35 Å
Mo ×1 at 0.6667 0.3333 0.2754; neighbours 6 Se at 2.54 Å
Mo ×1 at 0.6667 0.3333 0.6605; neighbours 6 Te at 2.68 Å, 6 Mo at 3.35 Å
Se ×1 at 0.3333 0.6667 0.3208; neighbours 3 Mo at 2.54 Å
Se ×1 at 0.3333 0.6667 0.2300; neighbours 3 Mo at 2.54 Å
S ×1 at 0.6667 0.3333 0.0631; neighbours 3 Mo at 2.45 Å
S ×1 at 0.6667 0.3333 0.1463; neighbours 3 Mo at 2.45 Å
Volume 175.8 Å³ per formula unit, formation energy -3.12 eV per formula unit

### Ce2FeAl3
Space group R-3m (No. 166), 18 atoms in the conventional cell
Cell: a = 5.584 Å, c = 13.482 Å
Ce ×6 at 0.3333 0.6667 0.0409; neighbours 9 Al at 3.23–3.27 Å, 3 Fe at 3.27 Å, 4 Ce at 3.39–3.41 Å
Al ×9 at 0.3333 0.1667 0.1667; neighbours 2 Fe at 2.77 Å, 4 Al at 2.79 Å, 6 Ce at 3.23–3.27 Å
Fe ×3 at 0.0000 0.0000 0.0000; neighbours 6 Al at 2.77 Å, 6 Ce at 3.27 Å
Volume 121.3 Å³ per formula unit, formation energy -2.44 eV per formula unit
Same arrangement of atoms: Tb2PtAl3, Y2Mn3Fe, Hf2AgAl3, Hf2NiAl3

### LiMnF4
Space group P2_1/m (No. 11), 36 atoms in the conventional cell
Cell: a = 5.452 Å, b = 12.593 Å, c = 5.996 Å, β = 90.16 °
Li ×4 at 0.1495 0.9114 0.3711; neighbours 6 F at 2.04–2.12 Å
Li ×2 at 0.5428 0.7500 0.1263; neighbours 5 F at 1.87–2.23 Å
Mn ×4 at 0.1565 0.9163 0.8715; neighbours 6 F at 1.82–2.15 Å
Mn ×2 at 0.5082 0.2500 0.3881; neighbours 6 F at 1.79–2.15 Å
F ×4 at 0.3773 0.9013 0.0982; neighbours 1 Mn at 1.82 Å, 2 Li at 2.06–2.11 Å
F ×4 at 0.0664 0.0702 0.3536; neighbours 1 Mn at 1.82 Å, 2 Li at 2.04 Å
F ×2 at 0.2554 0.7500 0.3893; neighbours 1 Mn at 1.85 Å, 3 Li at 2.12–2.23 Å
F ×2 at 0.3046 0.2500 0.1528; neighbours 1 Mn at 1.79 Å, 1 Li at 1.87 Å
F ×4 at 0.0823 0.4166 0.9045; neighbours 2 Mn at 1.87–2.15 Å, 1 Li at 2.08 Å
F ×2 at 0.7192 0.7500 0.3953; neighbours 1 Mn at 1.80 Å, 1 Li at 1.88 Å
F ×2 at 0.2186 0.7500 0.8267; neighbours 3 Mn at 1.97–2.14 Å
F ×4 at 0.6078 0.4142 0.3557; neighbours 2 Mn at 1.88–2.15 Å, 1 Li at 2.10 Å
Volume 68.6 Å³ per formula unit, formation energy -17.03 eV per formula unit